Relaxed crystal structures (computed, ±0.05 eV/atom)

Nd3GdAl4O12
Space group Pm (No. 6), 20 atoms in the conventional cell
Cell: a = 5.269 Å, b = 7.447 Å, c = 5.284 Å, β = 90.06 °
Nd ×1 at 0.5197 0.5000 0.5054; neighbours 12 O at 2.36–3.02 Å
Nd ×1 at 0.0181 0.5000 0.9962; neighbours 12 O at 2.35–2.97 Å
Nd ×1 at 0.4809 0.0000 0.4963; neighbours 12 O at 2.35–2.98 Å
Gd ×1 at 0.9740 0.0000 0.0055; neighbours 12 O at 2.32–3.01 Å
Al ×2 at 0.0005 0.7513 0.5004; neighbours 6 O at 1.89 Å
Al ×2 at 0.4991 0.2489 0.9997; neighbours 6 O at 1.88–1.90 Å
O ×2 at 0.7726 0.7182 0.7718; neighbours 2 Al at 1.89 Å, 3 Nd at 2.39–2.98 Å, 1 Gd at 2.66 Å
O ×2 at 0.2740 0.2803 0.7264; neighbours 2 Al at 1.88 Å, 3 Nd at 2.39–2.65 Å, 1 Gd at 3.01 Å
O ×2 at 0.2249 0.2138 0.2250; neighbours 2 Al at 1.89 Å, 1 Gd at 2.37 Å, 3 Nd at 2.53–3.02 Å
O ×2 at 0.7293 0.7818 0.2703; neighbours 2 Al at 1.89 Å, 3 Nd at 2.40–2.97 Å, 1 Gd at 2.50 Å
O ×1 at 0.9971 0.5000 0.4411; neighbours 2 Al at 1.90 Å, 4 Nd at 2.35–2.93 Å
O ×1 at 0.4911 0.5000 0.0598; neighbours 2 Al at 1.90 Å, 4 Nd at 2.36–2.93 Å
O ×1 at 0.0041 0.0000 0.5675; neighbours 2 Al at 1.89 Å, 2 Gd at 2.32–2.97 Å, 2 Nd at 2.54–2.78 Å
O ×1 at 0.5138 0.0000 0.9405; neighbours 2 Al at 1.88 Å, 2 Nd at 2.35–2.94 Å, 2 Gd at 2.45–2.87 Å
Volume 207.3 Å³ per formula unit, formation energy -3.720 eV/atom

LiCrVH2P2O10
Space group P-1 (No. 2), 17 atoms in the conventional cell
Cell: a = 5.118 Å, b = 5.166 Å, c = 7.187 Å, α = 109.43 °, β = 108.23 °, γ = 94.44 °
Li ×1 at 0.0000 0.5000 0.0000; neighbours 6 O at 1.98–2.14 Å
V ×1 at 0.5000 0.5000 0.5000; neighbours 6 O at 1.84–1.97 Å
Cr ×1 at 0.0000 0.0000 0.0000; neighbours 6 O at 1.94–1.98 Å
P ×2 at 0.6092 0.9016 0.2443; neighbours 4 O at 1.52–1.55 Å
H ×2 at 0.9960 0.3726 0.3096; neighbours 1 O at 0.98 Å
O ×2 at 0.8531 0.6462 0.7471; neighbours 1 H at 0.98 Å, 1 V at 1.97 Å, 1 Cr at 1.98 Å, 1 Li at 2.14 Å
O ×2 at 0.6905 0.2195 0.3695; neighbours 1 P at 1.54 Å, 1 V at 1.95 Å
O ×2 at 0.3701 0.2579 0.6052; neighbours 1 P at 1.55 Å, 1 V at 1.84 Å
O ×2 at 0.8168 0.8141 0.1353; neighbours 1 P at 1.52 Å, 1 Cr at 1.95 Å, 1 Li at 2.05 Å
O ×2 at 0.3093 0.8185 0.0863; neighbours 1 P at 1.52 Å, 1 Cr at 1.94 Å, 1 Li at 1.98 Å
Volume 166.7 Å³ per formula unit, formation energy -2.299 eV/atom

NiGe2O6
Space group P2_1/c (No. 14), 36 atoms in the conventional cell
Cell: a = 9.302 Å, b = 8.432 Å, c = 5.232 Å, β = 100.42 °
Ni ×4 at 0.7324 0.3285 0.9572; neighbours 6 O at 1.83–1.94 Å
Ge ×4 at 0.5622 0.6545 0.8001; neighbours 4 O at 1.72–1.80 Å
Ge ×4 at 0.9728 0.6497 0.1591; neighbours 5 O at 1.74–2.11 Å
O ×4 at 0.9116 0.6945 0.4498; neighbours 2 Ge at 1.74–1.76 Å
O ×4 at 0.6398 0.7208 0.1038; neighbours 2 Ge at 1.72 Å
O ×4 at 0.8955 0.0425 0.5812; neighbours 2 Ge at 1.79–2.11 Å, 1 Ni at 1.88 Å
O ×4 at 0.5947 0.0451 0.2627; neighbours 1 Ge at 1.73 Å, 1 Ni at 1.83 Å
O ×4 at 0.3654 0.6615 0.7455; neighbours 1 Ge at 1.80 Å, 2 Ni at 1.89–1.94 Å
O ×4 at 0.1668 0.6728 0.3162; neighbours 2 Ni at 1.85–1.90 Å, 1 Ge at 1.85 Å
Volume 100.9 Å³ per formula unit, formation energy -1.374 eV/atom

Li5Co2MnO8
Space group P2/m (No. 10), 16 atoms in the conventional cell
Cell: a = 4.879 Å, b = 2.827 Å, c = 9.642 Å, β = 100.66 °
Li ×2 at 0.2796 0.0000 0.7875; neighbours 6 O at 1.90–2.41 Å
Li ×2 at 0.2379 0.5000 0.2264; neighbours 6 O at 1.88–2.29 Å
Li ×1 at 0.5000 0.5000 0.0000; neighbours 6 O at 1.97–2.05 Å
Mn ×1 at 0.5000 0.0000 0.5000; neighbours 6 O at 1.90–1.92 Å
Co ×1 at 0.0000 0.0000 0.0000; neighbours 6 O at 1.84–1.92 Å
Co ×1 at 0.0000 0.5000 0.5000; neighbours 6 O at 1.91 Å
O ×2 at 0.1301 0.0000 0.3954; neighbours 1 Mn at 1.90 Å, 2 Co at 1.91 Å, 3 Li at 2.29–2.41 Å
O ×2 at 0.1180 0.5000 0.8898; neighbours 4 Li at 1.88–1.97 Å, 2 Co at 1.92 Å
O ×2 at 0.6574 0.0000 0.8824; neighbours 1 Co at 1.84 Å, 5 Li at 1.89–2.05 Å
O ×2 at 0.6255 0.5000 0.3926; neighbours 2 Mn at 1.92 Å, 1 Co at 1.93 Å, 3 Li at 2.24–2.35 Å
Volume 130.7 Å³ per formula unit, formation energy -1.818 eV/atom

Li3V4O3F9
Space group P1 (No. 1), 38 atoms in the conventional cell
Cell: a = 5.057 Å, b = 5.394 Å, c = 16.785 Å, α = 88.37 °, β = 82.69 °, γ = 62.59 °
Li ×1 at 0.8067 0.6909 0.7034; neighbours 4 F at 1.91–2.23 Å, 1 O at 1.94 Å
Li ×1 at 0.7044 0.5745 0.0419; neighbours 2 O at 1.89–2.20 Å, 3 F at 1.95–2.11 Å
Li ×1 at 0.8040 0.1583 0.2023; neighbours 1 O at 1.88 Å, 5 F at 1.91–2.35 Å
Li ×1 at 0.6764 0.0761 0.5458; neighbours 4 F at 1.88–2.36 Å, 2 O at 1.91–2.21 Å
Li ×1 at 0.4334 0.1779 0.9352; neighbours 3 F at 1.94–2.10 Å, 2 O at 1.96–2.13 Å
Li ×1 at 0.0590 0.5482 0.3259; neighbours 4 F at 1.86–2.14 Å, 2 O at 2.25 Å
V ×1 at 0.0043 0.9826 0.9975; neighbours 2 O at 1.86–1.94 Å, 4 F at 1.96–2.06 Å
V ×1 at 0.0025 0.4929 0.5005; neighbours 2 O at 1.86–1.90 Å, 4 F at 1.99–2.03 Å
V ×1 at 0.7609 0.6260 0.8726; neighbours 2 O at 1.86–1.94 Å, 4 F at 1.99–2.05 Å
V ×1 at 0.5072 0.7556 0.2525; neighbours 1 O at 1.80 Å, 5 F at 1.91–2.08 Å
V ×1 at 0.5068 0.2917 0.7511; neighbours 1 O at 1.80 Å, 5 F at 1.96–2.04 Å
V ×1 at 0.2467 0.9165 0.6214; neighbours 1 O at 1.79 Å, 5 F at 1.93–2.11 Å
V ×1 at 0.7475 0.0837 0.3767; neighbours 2 O at 1.80–1.92 Å, 4 F at 2.01–2.12 Å
V ×1 at 0.2425 0.3551 0.1186; neighbours 1 O at 1.79 Å, 5 F at 1.96–2.07 Å
O ×1 at 0.7958 0.8010 0.9670; neighbours 2 V at 1.86–1.94 Å, 2 Li at 1.89–2.13 Å
O ×1 at 0.7868 0.7964 0.4394; neighbours 2 V at 1.80–1.86 Å, 2 Li at 2.21–2.26 Å
O ×1 at 0.7066 0.9400 0.2784; neighbours 2 V at 1.80–1.92 Å, 2 Li at 1.88–2.25 Å
O ×1 at 0.6955 0.4767 0.7828; neighbours 2 V at 1.80–1.86 Å, 1 Li at 1.94 Å
O ×1 at 0.2537 0.1921 0.5610; neighbours 2 V at 1.79–1.90 Å, 1 Li at 1.91 Å
O ×1 at 0.1587 0.2225 0.0337; neighbours 2 V at 1.79–1.94 Å, 2 Li at 1.96–2.20 Å
F ×1 at 0.7526 0.9417 0.8041; neighbours 2 V at 1.98–2.01 Å, 1 Li at 2.10 Å
F ×1 at 0.7177 0.3294 0.9442; neighbours 2 Li at 1.98–2.11 Å, 2 V at 2.03–2.05 Å
F ×1 at 0.6985 0.6779 0.5991; neighbours 2 Li at 1.91–2.26 Å, 2 V at 2.03 Å
F ×1 at 0.7900 0.5754 0.1521; neighbours 2 Li at 1.95–2.35 Å, 2 V at 2.01–2.04 Å
F ×1 at 0.7878 0.2850 0.4697; neighbours 1 Li at 1.88 Å, 2 V at 2.00 Å
F ×1 at 0.7953 0.1146 0.6495; neighbours 1 Li at 1.96 Å, 2 V at 2.02 Å
F ×1 at 0.3180 0.8688 0.9051; neighbours 2 V at 1.96–2.01 Å, 1 Li at 2.10 Å
F ×1 at 0.7761 0.4069 0.3070; neighbours 2 Li at 1.97–2.19 Å, 2 V at 2.02–2.12 Å
F ×1 at 0.2236 0.5939 0.6907; neighbours 1 Li at 1.91 Å, 2 V at 1.96–2.11 Å
F ×1 at 0.6940 0.1378 0.0989; neighbours 1 Li at 1.91 Å, 2 V at 2.02–2.06 Å
F ×1 at 0.1802 0.7241 0.5372; neighbours 2 V at 1.93–1.99 Å, 1 Li at 2.36 Å
F ×1 at 0.1962 0.8627 0.3412; neighbours 2 V at 1.91–2.03 Å, 1 Li at 2.14 Å
F ×1 at 0.2059 0.4047 0.8521; neighbours 1 Li at 1.94 Å, 2 V at 1.99–2.03 Å
F ×1 at 0.3310 0.4976 0.2199; neighbours 2 Li at 2.05–2.23 Å, 2 V at 2.07–2.08 Å
F ×1 at 0.3382 0.0370 0.7181; neighbours 2 V at 1.95–2.04 Å, 1 Li at 2.23 Å
F ×1 at 0.2995 0.3239 0.4006; neighbours 1 Li at 1.86 Å, 2 V at 2.02 Å
F ×1 at 0.2769 0.6689 0.0648; neighbours 2 V at 1.96–2.05 Å, 1 Li at 1.97 Å
F ×1 at 0.2208 0.0655 0.1898; neighbours 1 Li at 1.91 Å, 2 V at 1.97–2.01 Å
Volume 201.5 Å³ per formula unit, formation energy -2.933 eV/atom

Li9Co5Mn2O16
Space group C2/m (No. 12), 64 atoms in the conventional cell
Cell: a = 18.906 Å, b = 2.811 Å, c = 9.772 Å, β = 94.60 °
Li ×4 at 0.3833 0.5000 0.0660; neighbours 6 O at 1.99–2.19 Å
Li ×4 at 0.6176 0.0000 0.1903; neighbours 6 O at 1.89–2.20 Å
Li ×4 at 0.3823 0.0000 0.3175; neighbours 6 O at 1.89–2.21 Å
Li ×4 at 0.6104 0.5000 0.4443; neighbours 6 O at 1.92–2.36 Å
Li ×2 at 0.5000 0.0000 0.5000; neighbours 6 O at 2.01–2.04 Å
Mn ×4 at 0.2505 0.5000 0.8722; neighbours 6 O at 1.88–1.96 Å, 2 Mn at 2.81 Å
Co ×2 at 0.5000 0.0000 0.0000; neighbours 6 O at 1.91 Å
Co ×4 at 0.4989 0.5000 0.2542; neighbours 6 O at 1.82–1.98 Å
Co ×4 at 0.2500 0.5000 0.3767; neighbours 6 O at 1.89–1.95 Å
O ×4 at 0.3058 0.0000 0.9681; neighbours 3 Mn at 1.95 Å, 3 Li at 2.19 Å
O ×4 at 0.5546 0.5000 0.0905; neighbours 3 Co at 1.92–1.98 Å, 3 Li at 2.00–2.04 Å
O ×4 at 0.3047 0.5000 0.2153; neighbours 2 Mn at 1.91 Å, 1 Co at 1.95 Å, 3 Li at 2.16–2.21 Å
O ×4 at 0.5557 0.0000 0.3334; neighbours 4 Li at 1.89–2.01 Å, 2 Co at 1.90 Å
O ×4 at 0.3026 0.0000 0.4673; neighbours 3 Co at 1.89 Å, 3 Li at 2.18–2.28 Å
O ×4 at 0.5600 0.5000 0.6071; neighbours 1 Co at 1.82 Å, 5 Li at 1.89–2.04 Å
O ×4 at 0.3043 0.5000 0.7187; neighbours 1 Mn at 1.88 Å, 2 Co at 1.93 Å, 3 Li at 2.18–2.36 Å
O ×4 at 0.5546 0.0000 0.8441; neighbours 3 Co at 1.91–1.94 Å, 3 Li at 1.99–2.05 Å
Volume 258.9 Å³ per formula unit, formation energy -1.834 eV/atom

NaBaVS4
Space group P2_1/c (No. 14), 28 atoms in the conventional cell
Cell: a = 6.440 Å, b = 9.362 Å, c = 12.083 Å, β = 109.50 °
Ba ×4 at 0.8770 0.8828 0.6556; neighbours 9 S at 3.12–3.42 Å
Na ×4 at 0.7234 0.1226 0.9787; neighbours 6 S at 2.81–3.29 Å
V ×4 at 0.6206 0.6183 0.8171; neighbours 4 S at 2.13–2.17 Å
S ×4 at 0.8192 0.7953 0.9095; neighbours 1 V at 2.16 Å, 2 Na at 2.90–3.29 Å, 2 Ba at 3.31 Å
S ×4 at 0.3202 0.9323 0.5745; neighbours 1 V at 2.14 Å, 1 Na at 2.96 Å, 3 Ba at 3.16–3.42 Å
S ×4 at 0.7118 0.5654 0.6650; neighbours 1 V at 2.17 Å, 2 Na at 2.81–2.88 Å, 2 Ba at 3.17–3.29 Å
S ×4 at 0.7202 0.1702 0.7327; neighbours 1 V at 2.13 Å, 1 Na at 3.00 Å, 2 Ba at 3.12–3.19 Å
Volume 171.7 Å³ per formula unit, formation energy -1.473 eV/atom

Zn5H18P6O30
Space group P-1 (No. 2), 59 atoms in the conventional cell
Cell: a = 8.164 Å, b = 9.700 Å, c = 10.002 Å, α = 113.11 °, β = 112.58 °, γ = 94.91 °
Zn ×2 at 0.4528 0.8346 0.2652; neighbours 4 O at 1.91–1.96 Å
Zn ×2 at 0.0516 0.1596 0.9178; neighbours 4 O at 1.94–1.98 Å
Zn ×1 at 0.5000 0.5000 0.5000; neighbours 6 O at 2.05–2.18 Å
P ×2 at 0.3368 0.4715 0.1063; neighbours 4 O at 1.51–1.57 Å
P ×2 at 0.1838 0.9375 0.4210; neighbours 4 O at 1.51–1.57 Å
P ×2 at 0.2618 0.9270 0.0046; neighbours 4 O at 1.52–1.57 Å
H ×2 at 0.5343 0.3762 0.0330; neighbours 1 O at 0.99 Å
H ×2 at 0.0892 0.9191 0.5910; neighbours 1 O at 0.99 Å
H ×2 at 0.3717 0.9389 0.8413; neighbours 1 O at 0.99 Å
H ×2 at 0.6805 0.7802 0.5576; neighbours 1 O at 0.98 Å
H ×2 at 0.7040 0.7878 0.7244; neighbours 1 O at 0.97 Å
H ×2 at 0.3507 0.6541 0.6942; neighbours 1 O at 0.97 Å
H ×2 at 0.2342 0.6372 0.5207; neighbours 1 O at 0.97 Å
H ×2 at 0.0062 0.3894 0.1692; neighbours 1 O at 1.00 Å
H ×2 at 0.0306 0.5581 0.1803; neighbours 1 O at 0.98 Å
O ×2 at 0.4069 0.6196 0.1037; neighbours 1 P at 1.51 Å, 1 Zn at 1.96 Å
O ×2 at 0.6763 0.9026 0.4616; neighbours 1 P at 1.53 Å, 1 Zn at 1.91 Å
O ×2 at 0.2488 0.8214 0.3144; neighbours 1 P at 1.51 Å, 1 Zn at 1.92 Å
O ×2 at 0.4475 0.9463 0.1407; neighbours 1 P at 1.53 Å, 1 Zn at 1.94 Å
O ×2 at 0.1476 0.3768 0.9669; neighbours 1 P at 1.51 Å, 1 Zn at 1.98 Å
O ×2 at 0.3376 0.5086 0.2742; neighbours 1 P at 1.57 Å, 1 Zn at 2.18 Å
O ×2 at 0.0087 0.9610 0.3105; neighbours 1 P at 1.54 Å, 1 Zn at 1.94 Å
O ×2 at 0.2208 0.0847 0.0519; neighbours 1 P at 1.52 Å, 1 Zn at 1.94 Å
O ×2 at 0.1093 0.7999 0.9746; neighbours 1 P at 1.52 Å, 1 Zn at 1.97 Å
O ×2 at 0.4803 0.3742 0.1061; neighbours 1 H at 0.99 Å, 1 P at 1.57 Å
O ×2 at 0.1411 0.8594 0.5191; neighbours 1 H at 0.99 Å, 1 P at 1.57 Å
O ×2 at 0.2752 0.8683 0.8400; neighbours 1 H at 0.99 Å, 1 P at 1.57 Å
O ×2 at 0.6788 0.7174 0.6133; neighbours 2 H at 0.97 Å, 1 Zn at 2.05 Å
O ×2 at 0.3154 0.5920 0.5798; neighbours 2 H at 0.97 Å, 1 Zn at 2.07 Å
O ×2 at 0.0691 0.5024 0.2457; neighbours 2 H at 0.98 Å
Volume 646.2 Å³ per formula unit, formation energy -1.687 eV/atom

* * *

Relaxed crystal structure (±0.03 eV per atom)

### Rb3SmF6
Space group I4/mmm (No. 139), 20 atoms in the conventional cell
Cell: a = 7.113 Å, c = 9.614 Å
Rb ×4 at 0.0000 0.5000 0.2500; neighbours 8 F at 2.76–3.56 Å
Rb ×2 at 0.5000 0.5000 0.0000; neighbours 2 F at 2.55 Å
Sm ×2 at 0.5000 0.5000 0.5000; neighbours 6 F at 2.21–2.25 Å
F ×8 at 0.3105 0.0000 0.0000; neighbours 1 Sm at 2.21 Å, 2 Rb at 2.76 Å
F ×4 at 0.0000 0.0000 0.2345; neighbours 1 Sm at 2.25 Å, 5 Rb at 2.55–3.56 Å
Volume 243.2 Å³ per formula unit, formation energy -33.86 eV per formula unit
Same arrangement of atoms: Rb3TmF6, Rb3YF6, Rb3HoF6, Rb3PrF6